## Reactions of Li2O with oxides of group 4 (computed, machine-learned potential, ±2 kcal/mol)

| element | reaction | reaction energy per formula unit formed (kcal/mol) | change in volume (%) |
| --- | --- | --- | --- |
| Ti | TiO2 + Li2O ⟶ Li2TiO3 | −30 | −3.4 |
| Zr | ZrO2 + Li2O ⟶ Li2ZrO3 | −12 | 2.4 |
| Hf | HfO2 + Li2O ⟶ Li2HfO3 | −14 | 1.9 |

---

## Relaxed crystal structures (±0.05 eV/atom)

### KMgSbP2O8
Space group R3 (No. 146), 39 atoms in the conventional cell
Cell: a = 5.099 Å, c = 24.375 Å
K ×3 at 0.3333 0.6667 0.1540; neighbours 12 O at 2.93–3.39 Å
Mg ×3 at 0.6667 0.3333 0.2256; neighbours 4 O at 1.91–1.94 Å
Sb ×3 at 0.0000 0.0000 0.0172; neighbours 3 O at 2.08 Å
P ×3 at 0.6667 0.3333 0.0855; neighbours 4 O at 1.50–1.55 Å
P ×3 at 0.0000 0.0000 0.2441; neighbours 4 O at 1.51–1.55 Å
O ×3 at 0.6667 0.3333 0.1471; neighbours 1 P at 1.50 Å, 1 Mg at 1.91 Å, 3 K at 2.95 Å
O ×9 at 0.9362 0.3037 0.0642; neighbours 1 P at 1.55 Å, 1 Sb at 2.08 Å, 1 K at 2.93 Å
O ×3 at 0.0000 0.0000 0.1821; neighbours 1 P at 1.51 Å, 3 K at 3.02 Å
O ×9 at 0.9508 0.6934 0.2658; neighbours 1 P at 1.55 Å, 1 Mg at 1.94 Å, 1 K at 3.39 Å
Volume 183.0 Å³ per formula unit, formation energy -2.386 eV/atom

---

### BaMg14HfO16
Space group Pm (No. 6), 32 atoms in the conventional cell
Cell: a = 8.409 Å, b = 4.069 Å, c = 10.894 Å, β = 93.02 °
Ba ×1 at 0.9477 0.0000 0.9535; neighbours 5 O at 2.48–2.86 Å
Hf ×1 at 0.5002 0.0000 0.4957; neighbours 6 O at 2.04–2.12 Å
Mg ×1 at 0.0062 0.0000 0.4806; neighbours 6 O at 2.04–2.37 Å
Mg ×1 at 0.4919 0.0000 0.0107; neighbours 4 O at 1.99–2.22 Å
Mg ×1 at 0.0059 0.5000 0.2522; neighbours 5 O at 2.03–2.27 Å
Mg ×1 at 0.0173 0.5000 0.6777; neighbours 5 O at 2.00–2.07 Å
Mg ×1 at 0.4743 0.5000 0.2695; neighbours 6 O at 1.99–2.30 Å
Mg ×1 at 0.5520 0.5000 0.7535; neighbours 4 O at 2.09–2.47 Å
Mg ×1 at 0.2528 0.5000 0.9986; neighbours 4 O at 1.93–2.17 Å
Mg ×1 at 0.2429 0.5000 0.4996; neighbours 6 O at 1.99–2.23 Å
Mg ×1 at 0.6941 0.5000 0.0842; neighbours 4 O at 1.99–2.15 Å
Mg ×1 at 0.7673 0.5000 0.4754; neighbours 6 O at 2.00–2.20 Å
Mg ×1 at 0.2343 0.0000 0.2969; neighbours 5 O at 2.01–2.12 Å
Mg ×1 at 0.2676 0.0000 0.7409; neighbours 5 O at 2.09–2.28 Å
Mg ×1 at 0.7480 0.0000 0.2727; neighbours 6 O at 1.98–2.29 Å
Mg ×1 at 0.7724 0.0000 0.6778; neighbours 5 O at 2.02–2.13 Å
O ×1 at 0.2706 0.0000 0.9325; neighbours 4 Mg at 2.01–2.17 Å, 1 Ba at 2.74 Å
O ×1 at 0.2563 0.0000 0.4919; neighbours 4 Mg at 2.04–2.12 Å, 1 Hf at 2.05 Å
O ×1 at 0.7091 0.0000 0.0916; neighbours 4 Mg at 1.98–2.04 Å, 1 Ba at 2.57 Å
O ×1 at 0.7513 0.0000 0.4826; neighbours 5 Mg at 2.04–2.29 Å, 1 Hf at 2.12 Å
O ×1 at 0.2412 0.5000 0.3055; neighbours 5 Mg at 2.02–2.11 Å
O ×1 at 0.2632 0.5000 0.6978; neighbours 5 Mg at 2.07–2.47 Å
O ×1 at 0.7408 0.5000 0.2799; neighbours 6 Mg at 2.04–2.27 Å
O ×1 at 0.7711 0.5000 0.6715; neighbours 5 Mg at 2.04–2.14 Å
O ×1 at 0.0379 0.5000 0.0681; neighbours 2 Mg at 2.00–2.04 Å, 2 Ba at 2.48 Å
O ×1 at 0.0054 0.5000 0.4938; neighbours 5 Mg at 1.99–2.04 Å
O ×1 at 0.4577 0.5000 0.0870; neighbours 5 Mg at 1.93–2.22 Å
O ×1 at 0.5059 0.5000 0.4807; neighbours 2 Hf at 2.04 Å, 3 Mg at 2.20–2.30 Å
O ×1 at 0.9951 0.0000 0.2935; neighbours 5 Mg at 2.01–2.09 Å
O ×1 at 0.0125 0.0000 0.6979; neighbours 5 Mg at 2.02–2.37 Å, 1 Ba at 2.86 Å
O ×1 at 0.4831 0.0000 0.3033; neighbours 4 Mg at 2.07–2.27 Å, 1 Hf at 2.09 Å
O ×1 at 0.5241 0.0000 0.6830; neighbours 1 Hf at 2.04 Å, 4 Mg at 2.09–2.28 Å
Volume 372.2 Å³ per formula unit, formation energy -2.878 eV/atom

---

### CoH4SeO5
Space group P2_1/c (No. 14), 44 atoms in the conventional cell
Cell: a = 6.492 Å, b = 8.393 Å, c = 9.910 Å, β = 127.21 °
Co ×4 at 0.1244 0.6546 0.9826; neighbours 6 O at 2.04–2.41 Å
H ×4 at 0.3571 0.6180 0.5097; neighbours 1 O at 0.98 Å
H ×4 at 0.4200 0.7252 0.3184; neighbours 1 O at 0.99 Å
H ×4 at 0.5093 0.5593 0.2977; neighbours 1 O at 0.97 Å
H ×4 at 0.8451 0.9818 0.0663; neighbours 1 O at 0.98 Å
Se ×4 at 0.2462 0.1453 0.3593; neighbours 3 O at 1.69 Å
O ×4 at 0.2322 0.5658 0.5196; neighbours 2 H at 0.98 Å, 1 Co at 2.41 Å
O ×4 at 0.8633 0.5956 0.0272; neighbours 1 Se at 1.71 Å, 2 Co at 2.05–2.11 Å
O ×4 at 0.5558 0.1924 0.5245; neighbours 1 Se at 1.70 Å, 1 Co at 2.14 Å
O ×4 at 0.4164 0.6557 0.2364; neighbours 2 H at 0.97–0.99 Å, 1 Co at 2.04 Å
O ×4 at 0.1103 0.1741 0.7770; neighbours 1 Se at 1.69 Å, 1 Co at 2.06 Å
Volume 107.5 Å³ per formula unit, formation energy -1.085 eV/atom

---

### MgSiGe3S5O24
Space group P1 (No. 1), 102 atoms in the conventional cell
Cell: a = 8.046 Å, b = 8.075 Å, c = 21.462 Å, α = 90.33 °, β = 90.15 °, γ = 119.86 °
Mg: neighbours 6 O at 1.90–2.13 Å
Si: neighbours 4 O at 1.55–1.66 Å
Ge: neighbours 6 O at 1.71–2.07 Å
S: neighbours 4 O at 1.42–1.52 Å
O: neighbours 0 to 1 S at 1.42–1.52 Å, 0 to 1 Mg at 1.90–2.13 Å, 0 to 1 Ge at 1.71–2.07 Å, 0 to 1 Si at 1.55–1.66 Å
Volume 403.1 Å³ per formula unit, formation energy -1.802 eV/atom